## Crystal structure (computed, ±0.03 eV/atom)

KZnCl3O
Space group P2_12_12_1 (No. 19), 24 atoms in the conventional cell
Cell: a = 6.829 Å, b = 7.030 Å, c = 11.906 Å
K ×4; neighbours 1 O at 2.81 Å, 8 Cl at 3.11–3.99 Å
Zn ×4; neighbours 1 O at 2.01 Å, 3 Cl at 2.22–2.30 Å
Cl ×4; neighbours 1 Zn at 2.22 Å, 3 K at 3.11–3.99 Å
Cl ×4; neighbours 1 Zn at 2.29 Å, 2 K at 3.15–3.18 Å
Cl ×4; neighbours 1 Zn at 2.30 Å, 3 K at 3.17–3.92 Å
O ×4; neighbours 1 Zn at 2.01 Å, 1 K at 2.81 Å
Volume 142.9 Å³ per formula unit, formation energy -1.103 eV/atom

* * *

## Crystal structure (±0.03 eV per atom)

### KZnCl3O2
Space group P2_1/c (No. 14), 28 atoms in the conventional cell
Cell: a = 6.077 Å, b = 10.837 Å, c = 11.082 Å, β = 98.03 °
K ×4 at 0.4067 0.3241 0.6797; neighbours 6 Cl at 3.04–3.46 Å, 1 O at 3.11 Å
Zn ×4 at 0.9750 0.3913 0.3946; neighbours 4 Cl at 2.20–2.37 Å
Cl ×4 at 0.6961 0.4049 0.2455; neighbours 1 Zn at 2.20 Å, 2 K at 3.07–3.14 Å
Cl ×4 at 0.2322 0.2465 0.4148; neighbours 1 Zn at 2.20 Å, 2 K at 3.04–3.10 Å
Cl ×4 at 0.1402 0.5903 0.4109; neighbours 2 Zn at 2.37 Å, 2 K at 3.20–3.46 Å
O ×4 at 0.1700 0.4917 0.1137; neighbours 1 O at 1.21 Å
O ×4 at 0.7269 0.4170 0.9056; neighbours 1 O at 1.21 Å, 1 K at 3.11 Å
Volume 180.7 Å³ per formula unit, formation energy -8.94 eV per formula unit